Relaxed crystal structure (calculated, from a machine-learned potential, ±1.2 kcal/mol per atom)

### CePt2Si
Space group Cmcm (No. 63), 16 atoms in the conventional cell
Cell: a = 4.013 Å, b = 18.307 Å, c = 4.116 Å
Ce ×4 at 0.0000 0.3986 0.7500; neighbours 10 Pt at 3.04–3.40 Å, 4 Si at 3.18 Å, 6 Ce at 4.01–4.24 Å
Si ×4 at 0.0000 0.1760 0.7500; neighbours 5 Pt at 2.35–2.47 Å, 4 Ce at 3.18 Å
Pt ×4 at 0.0000 0.0476 0.7500; neighbours 1 Si at 2.35 Å, 2 Pt at 2.70 Å, 6 Ce at 3.04–3.39 Å
Pt ×4 at 0.5000 0.2495 0.7500; neighbours 4 Si at 2.42–2.47 Å, 4 Pt at 2.87 Å, 4 Ce at 3.39–3.40 Å
Volume 75.6 Å³ per formula unit, formation energy -104 kcal/mol